# Relaxed crystal structures (calculated, from a machine-learned potential, ±0.05 eV per atom)

GeC24F20
Space group I4_1/a (No. 88), 180 atoms in the conventional cell
Cell: a = 15.840 Å, c = 10.658 Å
Ge ×4; neighbours 4 C at 1.96 Å
C ×16; neighbours 2 C at 1.34–1.46 Å, 1 Ge at 1.96 Å
C ×16; neighbours 2 C at 1.34–1.46 Å, 1 F at 1.34 Å
C ×16; neighbours 1 F at 1.33 Å, 2 C at 1.34–1.46 Å
C ×16; neighbours 1 F at 1.34 Å, 2 C at 1.34–1.46 Å
C ×16; neighbours 1 F at 1.33 Å, 2 C at 1.34–1.46 Å
C ×16; neighbours 1 F at 1.34 Å, 2 C at 1.34–1.46 Å
F ×16; neighbours 1 C at 1.34 Å
F ×16; neighbours 1 C at 1.33 Å
F ×16; neighbours 1 C at 1.34 Å
F ×16; neighbours 1 C at 1.33 Å
F ×16; neighbours 1 C at 1.34 Å
Volume 668.5 Å³ per formula unit, formation energy -28.37 eV per formula unit

C4H2F10Ge
Space group Fdd2 (No. 43), 136 atoms in the conventional cell
Cell: a = 17.262 Å, b = 18.736 Å, c = 5.279 Å
Ge ×8; neighbours 2 H at 1.51 Å, 2 C at 2.00 Å
H ×16; neighbours 1 Ge at 1.51 Å
C ×16; neighbours 2 F at 1.36 Å, 1 C at 1.53 Å, 1 Ge at 2.00 Å
C ×16; neighbours 3 F at 1.33 Å, 1 C at 1.53 Å
F ×16; neighbours 1 C at 1.36 Å
F ×16; neighbours 1 C at 1.36 Å
F ×16; neighbours 1 C at 1.33 Å
F ×16; neighbours 1 C at 1.33 Å
F ×16; neighbours 1 C at 1.33 Å
Volume 213.4 Å³ per formula unit, formation energy -22.21 eV per formula unit

GeC2N6F6
Space group P1 (No. 1), 15 atoms in the conventional cell
Cell: a = 5.816 Å, b = 6.620 Å, c = 6.908 Å, α = 94.07 °, β = 110.69 °, γ = 108.22 °
Ge ×1; neighbours 5 F at 1.72–1.77 Å
C ×1; neighbours 2 N at 1.16–1.33 Å
C ×1; neighbours 3 N at 1.26–1.39 Å
N ×1; neighbours 1 N at 1.10 Å
N ×1; neighbours 1 N at 1.10 Å, 1 C at 1.33 Å
N ×1; neighbours 1 N at 1.28 Å, 1 C at 1.38 Å
N ×1; neighbours 1 C at 1.26 Å, 1 F at 1.44 Å
N ×1; neighbours 1 N at 1.28 Å, 1 C at 1.39 Å
N ×1; neighbours 1 C at 1.16 Å
F ×1; neighbours 1 Ge at 1.74 Å
F ×1; neighbours 1 Ge at 1.74 Å
F ×1; neighbours 1 Ge at 1.77 Å
F ×1; neighbours 1 Ge at 1.72 Å
F ×1; neighbours 1 N at 1.44 Å
F ×1; neighbours 1 Ge at 1.75 Å
Volume 231.4 Å³ per formula unit, formation energy -5.95 eV per formula unit

C71H12F4
Space group P-1 (No. 2), 174 atoms in the conventional cell
Cell: a = 10.000 Å, b = 10.041 Å, c = 18.568 Å, α = 105.52 °, β = 99.03 °, γ = 93.34 °
H: neighbours 1 C at 1.08 Å
C: neighbours 1 to 4 C at 1.36–1.69 Å, 0 to 2 F at 1.34 Å, 0 to 3 H at 1.08 Å
F: neighbours 1 C at 1.34 Å
Volume 882.1 Å³ per formula unit, formation energy 15.22 eV per formula unit

# Relaxed crystal structures (±5 kJ/mol per atom)

### HgH4C12O3F8
Space group P-1 (No. 2), 56 atoms in the conventional cell
Cell: a = 7.204 Å, b = 7.926 Å, c = 11.294 Å, α = 92.63 °, β = 98.88 °, γ = 99.35 °
Hg ×2 at 0.3394 0.0591 0.6825
H ×2 at 0.1134 0.3268 0.8386
H ×2 at 0.6368 0.5352 0.2479
H ×2 at 0.0402 0.3821 0.7149
H ×2 at 0.3075 0.5742 0.1500
C ×2 at 0.5792 0.2570 0.5196
C ×2 at 0.2866 0.3349 0.3588
C ×2 at 0.4726 0.3951 0.3418
C ×2 at 0.9112 0.2092 0.0381
C ×2 at 0.8805 0.1099 0.1329
C ×2 at 0.3952 0.1940 0.5365
C ×2 at 0.6194 0.3540 0.4248
C ×2 at 0.7061 0.0799 0.1723
C ×2 at 0.5623 0.1532 0.1099
C ×2 at 0.5896 0.2534 0.0149
C ×2 at 0.2342 0.7163 0.0229
C ×2 at 0.2508 0.2354 0.4527
O ×2 at 0.1508 0.3501 0.7618
O ×2 at 0.5003 0.4897 0.2483
O ×2 at 0.1971 0.6223 0.1151
F ×2 at 0.2717 0.7724 0.4014
F ×2 at 0.0820 0.2361 0.0026
F ×2 at 0.3882 0.1258 0.1406
F ×2 at 0.1996 0.5859 0.5856
F ×2 at 0.0683 0.1811 0.4630
F ×2 at 0.1428 0.3792 0.2838
F ×2 at 0.5537 0.6787 0.0440
F ×2 at 0.0260 0.0414 0.1878
Volume 313.5 Å³ per formula unit, formation energy -1982 kJ/mol

### HgH27C11P5O6F6
Space group P-1 (No. 2), 112 atoms in the conventional cell
Cell: a = 8.493 Å, b = 9.641 Å, c = 16.183 Å, α = 97.00 °, β = 101.64 °, γ = 113.40 °
Hg ×2 at 0.6837 0.7046 0.2914
P ×2 at 0.4689 0.7394 0.3656
P ×2 at 0.8422 0.8725 0.2029
P ×2 at 0.5587 0.4230 0.2311
P ×2 at 0.9977 0.7797 0.4376
P ×2 at 0.2324 0.6809 0.0836
H ×2 at 0.4506 0.9271 0.2852
H ×2 at 0.3775 0.9395 0.3821
H ×2 at 0.6106 0.0124 0.3905
H ×2 at 0.5258 0.6450 0.4936
H ×2 at 0.6527 0.8504 0.5091
H ×2 at 0.4184 0.7710 0.5021
H ×2 at 0.2443 0.4786 0.3281
H ×2 at 0.1536 0.6134 0.3466
H ×2 at 0.2084 0.5829 0.2475
H ×2 at 0.6413 0.7447 0.0619
H ×2 at 0.8539 0.8793 0.0563
H ×2 at 0.8267 0.6969 0.0796
H ×2 at 0.6697 0.0145 0.1789
H ×2 at 0.8426 0.1032 0.2782
H ×2 at 0.8939 0.1261 0.1777
H ×2 at 0.1187 0.9861 0.3139
H ×2 at 0.1083 0.8364 0.2335
H ×2 at 0.1513 0.0224 0.2113
H ×2 at 0.8444 0.4381 0.2316
H ×2 at 0.6692 0.2641 0.1601
H ×2 at 0.7309 0.4433 0.1277
H ×2 at 0.6609 0.3630 0.3643
H ×2 at 0.4314 0.3233 0.3435
H ×2 at 0.4947 0.1932 0.2869
H ×2 at 0.2444 0.3475 0.1794
H ×2 at 0.3540 0.4037 0.0990
H ×2 at 0.3113 0.2186 0.1233
C ×2 at 0.9315 0.6936 0.5304
C ×2 at 0.2027 0.8195 0.0178
C ×2 at 0.4776 0.9247 0.3535
C ×2 at 0.5230 0.7517 0.4799
C ×2 at 0.2472 0.5888 0.3168
C ×2 at 0.7852 0.7900 0.0887
C ×2 at 0.8093 0.0472 0.2104
C ×2 at 0.0794 0.9365 0.2446
C ×2 at 0.7164 0.3888 0.1826
C ×2 at 0.5337 0.3149 0.3148
C ×2 at 0.3467 0.3399 0.1503
O ×2 at 0.9227 0.6389 0.3626
O ×2 at 0.8877 0.8727 0.4191
O ×2 at 0.1943 0.8705 0.4679
O ×2 at 0.4103 0.7761 0.1510
O ×2 at 0.2881 0.5780 0.0274
O ×2 at 0.0687 0.6103 0.1111
F ×2 at 0.7705 0.5683 0.5046
F ×2 at 0.0478 0.6450 0.5708
F ×2 at 0.9180 0.7923 0.5922
F ×2 at 0.3355 0.8797 0.9810
F ×2 at 0.2004 0.9417 0.0679
F ×2 at 0.0498 0.7565 0.9540
Volume 580.2 Å³ per formula unit, formation energy -3440 kJ/mol